Crystal structures (computed, machine-learned potential, ±1.2 kcal/mol per atom)

### CaH6P2O9
Space group P-1 (No. 2), 36 atoms in the conventional cell
Cell: a = 5.596 Å, b = 6.198 Å, c = 11.867 Å, α = 93.29 °, β = 96.37 °, γ = 114.10 °
Ca ×2 at 0.9603 0.2249 0.8956; neighbours 8 O at 2.30–2.61 Å
P ×2 at 0.4698 0.7226 0.9035; neighbours 4 O at 1.49–1.58 Å
P ×2 at 0.7290 0.3863 0.6268; neighbours 4 O at 1.50–1.58 Å
H ×2 at 0.5601 0.4569 0.8059; neighbours 1 O at 1.00 Å
H ×2 at 0.3145 0.9306 0.7945; neighbours 1 O at 0.99 Å
H ×2 at 0.3449 0.2926 0.5223; neighbours 1 O at 0.99 Å
H ×2 at 0.9496 0.2862 0.5082; neighbours 1 O at 0.99 Å
H ×2 at 0.9513 0.8630 0.6931; neighbours 1 O at 0.98 Å
H ×2 at 0.1621 0.1156 0.6941; neighbours 1 O at 0.97 Å
O ×2 at 0.2399 0.6604 0.9677; neighbours 1 P at 1.49 Å, 2 Ca at 2.30–2.54 Å
O ×2 at 0.7463 0.8269 0.9661; neighbours 1 P at 1.50 Å, 2 Ca at 2.32–2.50 Å
O ×2 at 0.4057 0.4806 0.8294; neighbours 1 H at 1.00 Å, 1 P at 1.58 Å, 1 Ca at 2.59 Å
O ×2 at 0.4803 0.9133 0.8192; neighbours 1 H at 0.99 Å, 1 P at 1.58 Å, 1 Ca at 2.61 Å
O ×2 at 0.7825 0.3964 0.7542; neighbours 1 P at 1.50 Å, 1 Ca at 2.37 Å
O ×2 at 0.4188 0.2544 0.5939; neighbours 1 H at 0.99 Å, 1 P at 1.58 Å
O ×2 at 0.8488 0.2255 0.5714; neighbours 1 H at 0.99 Å, 1 P at 1.56 Å
O ×2 at 0.8261 0.6249 0.5802; neighbours 1 P at 1.51 Å
O ×2 at 0.0708 0.0032 0.7455; neighbours 2 H at 0.97 Å, 1 Ca at 2.47 Å
Volume 185.5 Å³ per formula unit, formation energy −836 kcal/mol

### CaH4P2O8
Space group P1 (No. 1), 30 atoms in the conventional cell
Cell: a = 5.426 Å, b = 8.220 Å, c = 8.373 Å, α = 65.36 °, β = 79.33 °, γ = 81.86 °
Ca ×1 at 0.7783 0.5177 0.8182; neighbours 8 O at 2.30–3.09 Å
Ca ×1 at 0.1820 0.4756 0.1823; neighbours 7 O at 2.29–2.67 Å
P ×1 at 0.7279 0.1612 0.2713; neighbours 4 O at 1.49–1.61 Å
P ×1 at 0.2344 0.8302 0.7103; neighbours 4 O at 1.48–1.61 Å
P ×1 at 0.3610 0.3066 0.8350; neighbours 4 O at 1.48–1.60 Å
P ×1 at 0.6511 0.6815 0.1716; neighbours 4 O at 1.48–1.60 Å
H ×1 at 0.6671 0.8921 0.4886; neighbours 1 O at 1.01 Å
H ×1 at 0.3162 0.1028 0.5071; neighbours 1 O at 1.00 Å
H ×1 at 0.1243 0.1177 0.0374; neighbours 1 O at 0.99 Å
H ×1 at 0.0286 0.8583 0.9436; neighbours 1 O at 0.98 Å
H ×1 at 0.1114 0.2562 0.6895; neighbours 1 O at 0.97 Å
H ×1 at 0.8624 0.7473 0.3308; neighbours 1 O at 0.98 Å
H ×1 at 0.9520 0.1439 0.4723; neighbours 1 O at 0.98 Å
H ×1 at 0.5458 0.9641 0.0195; neighbours 1 O at 0.98 Å
O ×1 at 0.4599 0.2242 0.3155; neighbours 1 P at 1.51 Å, 1 Ca at 2.37 Å
O ×1 at 0.5067 0.7764 0.6689; neighbours 1 P at 1.50 Å, 1 Ca at 2.42 Å
O ×1 at 0.9057 0.2317 0.3587; neighbours 1 H at 0.98 Å, 1 P at 1.61 Å, 1 Ca at 2.45 Å
O ×1 at 0.0390 0.7487 0.6715; neighbours 1 P at 1.48 Å, 1 Ca at 2.30 Å
O ×1 at 0.7633 0.9514 0.3668; neighbours 1 H at 1.01 Å, 1 P at 1.57 Å
O ×1 at 0.1925 0.0452 0.6152; neighbours 1 H at 1.00 Å, 1 P at 1.61 Å
O ×1 at 0.8338 0.2169 0.0802; neighbours 1 P at 1.49 Å, 1 Ca at 2.56 Å
O ×1 at 0.1889 0.7990 0.9146; neighbours 1 H at 0.98 Å, 1 P at 1.60 Å, 1 Ca at 2.67 Å
O ×1 at 0.6173 0.3049 0.7376; neighbours 1 P at 1.48 Å, 1 Ca at 2.43 Å
O ×1 at 0.3872 0.6560 0.2569; neighbours 1 P at 1.48 Å, 1 Ca at 2.31 Å
O ×1 at 0.1428 0.3569 0.7134; neighbours 1 H at 0.97 Å, 1 P at 1.60 Å, 1 Ca at 2.45 Å
O ×1 at 0.8472 0.6434 0.3061; neighbours 1 H at 0.98 Å, 1 P at 1.60 Å, 1 Ca at 2.46 Å
O ×1 at 0.3134 0.4360 0.9242; neighbours 1 P at 1.51 Å, 3 Ca at 2.29–3.09 Å
O ×1 at 0.7639 0.5615 0.0771; neighbours 1 P at 1.51 Å, 2 Ca at 2.33–2.49 Å
O ×1 at 0.2984 0.1114 0.9763; neighbours 1 H at 0.99 Å, 1 P at 1.59 Å
O ×1 at 0.6974 0.8812 0.0395; neighbours 1 H at 0.98 Å, 1 P at 1.58 Å
Volume 166.4 Å³ per formula unit, formation energy −739 kcal/mol

### CaH2P2O7
Space group C2/c (No. 15), 48 atoms in the conventional cell
Cell: a = 7.316 Å, b = 8.121 Å, c = 9.739 Å, β = 101.18 °
Ca ×4 at 0.5000 0.5000 0.5000; neighbours 6 O at 2.24–2.43 Å
P ×8 at 0.3364 0.8846 0.3103; neighbours 4 O at 1.48–1.60 Å
H ×8 at 0.7120 0.2099 0.1504; neighbours 1 O at 1.00 Å
O ×8 at 0.2444 0.0191 0.3769; neighbours 1 P at 1.49 Å, 1 Ca at 2.34 Å
O ×8 at 0.1937 0.8280 0.1744; neighbours 1 H at 1.00 Å, 1 P at 1.59 Å, 1 Ca at 2.43 Å
O ×8 at 0.4098 0.7400 0.3953; neighbours 1 P at 1.48 Å, 1 Ca at 2.24 Å
O ×4 at 0.5000 0.9735 0.2500; neighbours 2 P at 1.60 Å
Volume 141.9 Å³ per formula unit, formation energy −677 kcal/mol

### Ca8H12P6O29
Space group P-1 (No. 2), 110 atoms in the conventional cell
Cell: a = 6.847 Å, b = 9.464 Å, c = 18.813 Å, α = 81.02 °, β = 86.79 °, γ = 89.60 °
Ca ×2 at 0.7604 0.6496 0.8941; neighbours 7 O at 2.32–2.75 Å
Ca ×2 at 0.0326 0.3165 0.6299; neighbours 7 O at 2.25–2.78 Å
Ca ×2 at 0.0055 0.2742 0.9290; neighbours 9 O at 2.37–2.83 Å
Ca ×2 at 0.5440 0.5161 0.6320; neighbours 7 O at 2.32–2.54 Å
Ca ×2 at 0.2665 0.9134 0.8815; neighbours 8 O at 2.36–3.06 Å
Ca ×2 at 0.7795 0.0810 0.7808; neighbours 7 O at 2.29–2.54 Å
Ca ×2 at 0.5055 0.2589 0.9278; neighbours 9 O at 2.34–3.03 Å
Ca ×2 at 0.2799 0.5283 0.7972; neighbours 7 O at 2.24–2.74 Å
P ×2 at 0.2580 0.5967 0.9555; neighbours 4 O at 1.53 Å
P ×2 at 0.2531 0.8122 0.6976; neighbours 4 O at 1.51–1.58 Å
P ×2 at 0.2856 0.2143 0.7652; neighbours 4 O at 1.52–1.55 Å
P ×2 at 0.2704 0.6236 0.5144; neighbours 4 O at 1.51–1.61 Å
P ×2 at 0.7601 0.9836 0.9443; neighbours 4 O at 1.53 Å
P ×2 at 0.7817 0.4257 0.7926; neighbours 4 O at 1.52–1.55 Å
H ×2 at 0.8634 0.7608 0.6443; neighbours 1 O at 0.98 Å
H ×2 at 0.9535 0.0110 0.6520; neighbours 1 O at 0.99 Å
H ×2 at 0.3524 0.0968 0.5976; neighbours 1 O at 0.97 Å
H ×2 at 0.7643 0.0561 0.6166; neighbours 1 O at 0.98 Å
H ×2 at 0.9507 0.8142 0.7800; neighbours 1 O at 0.99 Å
H ×2 at 0.4263 0.0006 0.7084; neighbours 1 O at 1.01 Å
H ×2 at 0.1109 0.7764 0.5735; neighbours 1 O at 0.98 Å
H ×2 at 0.3809 0.2389 0.5422; neighbours 1 O at 0.99 Å
H ×2 at 0.7561 0.0793 0.5093; neighbours 1 O at 0.97 Å
H ×2 at 0.6943 0.9221 0.5148; neighbours 1 O at 0.96 Å
H ×2 at 0.7594 0.7799 0.7446; neighbours 1 O at 0.98 Å
H ×2 at 0.6467 0.8078 0.6403; neighbours 1 O at 0.97 Å
O ×2 at 0.2651 0.2394 0.8449; neighbours 1 P at 1.55 Å, 4 Ca at 2.36–3.06 Å
O ×2 at 0.4760 0.6738 0.5243; neighbours 1 P at 1.52 Å, 1 Ca at 2.39 Å
O ×2 at 0.3357 0.6677 0.6875; neighbours 1 P at 1.51 Å, 2 Ca at 2.28–2.34 Å
O ×2 at 0.4222 0.9259 0.6752; neighbours 1 H at 1.01 Å, 1 P at 1.58 Å
O ×2 at 0.0953 0.1571 0.7425; neighbours 1 P at 1.52 Å, 2 Ca at 2.32–2.46 Å
O ×2 at 0.2246 0.4953 0.5717; neighbours 1 P at 1.51 Å, 2 Ca at 2.25–2.54 Å
O ×2 at 0.9442 0.9996 0.8929; neighbours 1 P at 1.54 Å, 3 Ca at 2.36–2.83 Å
O ×2 at 0.0837 0.8545 0.6502; neighbours 1 P at 1.52 Å
O ×2 at 0.4296 0.6905 0.9199; neighbours 1 P at 1.54 Å, 3 Ca at 2.33–3.03 Å
O ×2 at 0.1952 0.8073 0.7785; neighbours 1 P at 1.55 Å, 2 Ca at 2.39–2.67 Å
O ×2 at 0.4477 0.1022 0.7606; neighbours 1 P at 1.54 Å, 2 Ca at 2.33–2.89 Å
O ×2 at 0.7528 0.8369 0.9923; neighbours 1 P at 1.53 Å, 3 Ca at 2.35–2.75 Å
O ×2 at 0.8015 0.4108 0.7134; neighbours 1 P at 1.52 Å, 2 Ca at 2.43–2.50 Å
O ×2 at 0.3324 0.3584 0.7179; neighbours 1 P at 1.53 Å, 3 Ca at 2.37–2.78 Å
O ×2 at 0.6883 0.0022 0.5409; neighbours 2 H at 0.96 Å
O ×2 at 0.1176 0.7491 0.5250; neighbours 1 H at 0.98 Å, 1 P at 1.61 Å
O ×2 at 0.2382 0.6025 0.4373; neighbours 1 P at 1.52 Å, 2 Ca at 2.32–2.36 Å
O ×2 at 0.8485 0.0827 0.6528; neighbours 2 H at 0.98 Å, 2 Ca at 2.43–2.52 Å
O ×2 at 0.6033 0.5136 0.8123; neighbours 1 P at 1.53 Å, 3 Ca at 2.25–3.03 Å
O ×2 at 0.2852 0.1818 0.5763; neighbours 2 H at 0.97–0.99 Å, 1 Ca at 2.41 Å
O ×2 at 0.2628 0.4509 0.9295; neighbours 1 P at 1.53 Å, 3 Ca at 2.44–2.48 Å
O ×2 at 0.0686 0.6777 0.9370; neighbours 1 P at 1.53 Å, 3 Ca at 2.33–2.66 Å
O ×2 at 0.9575 0.4966 0.8208; neighbours 1 P at 1.54 Å, 3 Ca at 2.24–2.72 Å
O ×2 at 0.5803 0.0050 0.8984; neighbours 1 P at 1.54 Å, 3 Ca at 2.38–2.59 Å
O ×2 at 0.7596 0.1062 0.9897; neighbours 1 P at 1.54 Å, 3 Ca at 2.40–2.48 Å
O ×2 at 0.2701 0.5759 0.0379; neighbours 1 P at 1.54 Å, 3 Ca at 2.32–2.46 Å
O ×2 at 0.8057 0.8204 0.7856; neighbours 2 H at 0.98 Å, 2 Ca at 2.40–2.46 Å
O ×2 at 0.7622 0.2755 0.8394; neighbours 1 P at 1.55 Å, 3 Ca at 2.29–2.43 Å
O ×2 at 0.7295 0.7270 0.6565; neighbours 2 H at 0.97 Å, 1 Ca at 2.49 Å
Volume 601.2 Å³ per formula unit, formation energy −3221 kcal/mol

### CaHPO4
Space group P1 (No. 1), 28 atoms in the conventional cell
Cell: a = 6.608 Å, b = 6.898 Å, c = 6.972 Å, α = 76.09 °, β = 83.76 °, γ = 88.56 °
Ca ×1 at 0.5631 0.7005 0.2759; neighbours 7 O at 2.31–2.82 Å
Ca ×1 at 0.4362 0.2892 0.7281; neighbours 7 O at 2.27–2.62 Å
Ca ×1 at 0.1612 0.8366 0.6670; neighbours 8 O at 2.36–2.63 Å
Ca ×1 at 0.8340 0.1892 0.3352; neighbours 8 O at 2.35–2.58 Å
P ×1 at 0.6209 0.7906 0.7159; neighbours 4 O at 1.51–1.60 Å
P ×1 at 0.3783 0.2062 0.2762; neighbours 4 O at 1.51–1.60 Å
P ×1 at 0.0528 0.6958 0.2056; neighbours 4 O at 1.51–1.59 Å
P ×1 at 0.9405 0.2856 0.7915; neighbours 4 O at 1.50–1.62 Å
H ×1 at 0.1050 0.5183 0.5444; neighbours 1 O at 0.99 Å
H ×1 at 0.2653 0.4591 0.0461; neighbours 1 O at 1.01 Å
H ×1 at 0.7434 0.5487 0.9479; neighbours 1 O at 1.01 Å
H ×1 at 0.9971 0.9878 0.0287; neighbours 1 O at 1.01 Å
O ×1 at 0.7862 0.2733 0.6522; neighbours 1 P at 1.50 Å, 2 Ca at 2.32–2.40 Å
O ×1 at 0.2026 0.6998 0.3567; neighbours 1 P at 1.53 Å, 2 Ca at 2.39–2.55 Å
O ×1 at 0.0841 0.1064 0.8267; neighbours 1 P at 1.53 Å, 2 Ca at 2.41–2.62 Å
O ×1 at 0.9372 0.9050 0.1619; neighbours 1 H at 1.01 Å, 1 P at 1.59 Å, 2 Ca at 2.58–2.82 Å
O ×1 at 0.6676 0.6788 0.9358; neighbours 1 H at 1.01 Å, 1 P at 1.60 Å, 1 Ca at 2.44 Å
O ×1 at 0.3379 0.3261 0.0573; neighbours 1 H at 1.01 Å, 1 P at 1.60 Å, 1 Ca at 2.39 Å
O ×1 at 0.5063 0.6438 0.6323; neighbours 1 P at 1.54 Å, 3 Ca at 2.41–2.63 Å
O ×1 at 0.4880 0.3489 0.3690; neighbours 1 P at 1.54 Å, 3 Ca at 2.41–2.53 Å
O ×1 at 0.8197 0.8591 0.5916; neighbours 1 P at 1.51 Å, 2 Ca at 2.36–2.53 Å
O ×1 at 0.1768 0.1381 0.3955; neighbours 1 P at 1.51 Å, 2 Ca at 2.35–2.45 Å
O ×1 at 0.4766 0.9583 0.7408; neighbours 1 P at 1.51 Å, 2 Ca at 2.27–2.42 Å
O ×1 at 0.5223 0.0388 0.2496; neighbours 1 P at 1.51 Å, 2 Ca at 2.31–2.52 Å
O ×1 at 0.1657 0.6711 0.0111; neighbours 1 P at 1.52 Å, 1 Ca at 2.40 Å
O ×1 at 0.8469 0.3310 0.9833; neighbours 1 P at 1.51 Å, 1 Ca at 2.41 Å
O ×1 at 0.8862 0.5438 0.2911; neighbours 1 P at 1.51 Å, 2 Ca at 2.37–2.42 Å
O ×1 at 0.0964 0.4674 0.6905; neighbours 1 H at 0.99 Å, 1 P at 1.62 Å, 2 Ca at 2.54–2.56 Å
Volume 76.7 Å³ per formula unit, formation energy −437 kcal/mol

### CaH3PO4
Space group P2_1/c (No. 14), 36 atoms in the conventional cell
Cell: a = 7.612 Å, b = 6.668 Å, c = 7.896 Å, β = 109.90 °
Ca ×4 at 0.8931 0.8685 0.6504; neighbours 7 O at 2.30–2.57 Å
P ×4 at 0.2249 0.8631 0.0116; neighbours 1 H at 1.39 Å, 3 O at 1.51–1.54 Å
H ×4 at 0.6848 0.9452 0.2806; neighbours 1 O at 0.97 Å
H ×4 at 0.5033 0.9134 0.3257; neighbours 1 O at 0.98 Å
H ×4 at 0.6108 0.2289 0.9877; neighbours 1 P at 1.39 Å
O ×4 at 0.6390 0.9000 0.3754; neighbours 2 H at 0.97 Å, 1 Ca at 2.38 Å
O ×4 at 0.0675 0.7940 0.4566; neighbours 1 P at 1.54 Å, 3 Ca at 2.39–2.57 Å
O ×4 at 0.1779 0.4775 0.3632; neighbours 1 P at 1.53 Å, 2 Ca at 2.36–2.47 Å
O ×4 at 0.2611 0.5566 0.6994; neighbours 1 P at 1.51 Å, 1 Ca at 2.30 Å
Volume 94.2 Å³ per formula unit, formation energy −434 kcal/mol